Crystal structure (computed, ±5 kJ/mol per atom)

Be12Pd
Space group I4/mmm (No. 139), 26 atoms in the conventional cell
Cell: a = 7.244 Å, c = 4.188 Å
Be ×8 at 0.7500 0.7500 0.2500; neighbours 10 Be at 2.09–2.21 Å, 2 Pd at 2.77 Å
Be ×8 at 0.0000 0.6518 0.0000; neighbours 9 Be at 2.20–2.28 Å, 1 Pd at 2.52 Å
Be ×8 at 0.0000 0.2250 0.5000; neighbours 10 Be at 2.10–2.31 Å, 2 Pd at 2.65 Å
Pd ×2 at 0.5000 0.5000 0.5000; neighbours 20 Be at 2.52–2.77 Å
Volume 109.9 Å³ per formula unit, formation energy -69 kJ/mol


Crystal structure (±0.05 eV per atom)

NaMg6Al
Space group Amm2 (No. 38), 16 atoms in the conventional cell
Cell: a = 5.119 Å, b = 6.408 Å, c = 11.042 Å
Na ×2; neighbours 10 Mg at 3.15–3.24 Å, 2 Al at 3.18 Å
Mg ×4; neighbours 2 Al at 3.14–3.25 Å, 8 Mg at 3.14–3.26 Å, 2 Na at 3.17 Å
Mg ×2; neighbours 10 Mg at 3.16–3.20 Å, 2 Al at 3.20 Å
Mg ×4; neighbours 2 Al at 3.12 Å, 8 Mg at 3.12–3.29 Å, 2 Na at 3.15–3.24 Å
Mg ×2; neighbours 10 Mg at 3.14–3.20 Å, 2 Na at 3.20 Å
Al ×2; neighbours 10 Mg at 3.12–3.25 Å, 2 Na at 3.18 Å
Volume 181.1 Å³ per formula unit, formation energy 0.50 eV per formula unit